Crystal structures of DyCu5 (computed, machine-learned potential, ±4 kJ/mol)

a) P6/mmm, 88.4 Å³ per formula unit, energy above the lowest 0.5 kJ/mol; a = 5.006 Å, c = 4.073 Å
   Dy (0.000, 0.000, 0.000): 18 Cu at 2.89–3.23 Å, 2 Dy at 4.07 Å
   Cu (0.333, 0.667, 0.000): 9 Cu at 2.50–2.89 Å, 3 Dy at 2.89 Å
   Cu (0.500, 0.000, 0.500): 8 Cu at 2.50 Å, 4 Dy at 3.23 Å

b) F-43m, 85.8 Å³ per formula unit, energy above the lowest 0.0 kJ/mol; a = 7.000 Å
   Dy (0.500, 0.000, 0.500): 16 Cu at 2.90–3.03 Å
   Cu (0.750, 0.750, 0.750): 12 Cu at 2.90 Å, 4 Dy at 3.03 Å
   Cu (0.624, 0.376, 0.624): 9 Cu at 2.45–2.90 Å, 3 Dy at 2.90 Å